Relaxed crystal structures (calculated, ±0.05 eV per atom)

RbAg4I5
Space group P1 (No. 1), 40 atoms in the conventional cell
Cell: a = 11.104 Å, b = 11.136 Å, c = 11.160 Å, α = 88.90 °, β = 89.63 °, γ = 89.74 °
Rb ×1 at 0.3572 0.8629 0.1276; neighbours 8 I at 3.52–4.66 Å
Rb ×1 at 0.6168 0.6313 0.6382; neighbours 8 I at 3.55–4.59 Å
Rb ×1 at 0.1193 0.3765 0.8801; neighbours 6 I at 3.56–3.68 Å
Rb ×1 at 0.8735 0.1202 0.3924; neighbours 6 I at 3.53–3.68 Å
Ag ×1 at 0.0417 0.6629 0.2834; neighbours 4 I at 2.76–2.98 Å
Ag ×1 at 0.2043 0.7233 0.4919; neighbours 4 I at 2.82–2.95 Å
Ag ×1 at 0.9649 0.6951 0.0305; neighbours 4 I at 2.79–3.06 Å
Ag ×1 at 0.4218 0.4394 0.4261; neighbours 4 I at 2.74–3.01 Å
Ag ×1 at 0.7782 0.4991 0.0882; neighbours 4 I at 2.78–2.99 Å
Ag ×1 at 0.1996 0.3419 0.5243; neighbours 4 I at 2.81–2.89 Å
Ag ×1 at 0.5539 0.2261 0.9862; neighbours 4 I at 2.79–2.99 Å
Ag ×1 at 0.5466 0.3089 0.2376; neighbours 4 I at 2.80–2.94 Å
Ag ×1 at 0.5416 0.2430 0.5937; neighbours 4 I at 2.77–3.07 Å
Ag ×1 at 0.8142 0.1311 0.0308; neighbours 4 I at 2.77–2.94 Å
Ag ×1 at 0.2468 0.0847 0.4634; neighbours 4 I at 2.82–2.91 Å
Ag ×1 at 0.5213 0.0469 0.7944; neighbours 4 I at 2.84–2.94 Å
Ag ×1 at 0.7860 0.9558 0.8048; neighbours 4 I at 2.76–2.95 Å
Ag ×1 at 0.2656 0.0062 0.7199; neighbours 4 I at 2.77–3.04 Å
Ag ×1 at 0.7610 0.8705 0.0592; neighbours 4 I at 2.78–3.03 Å
Ag ×1 at 0.0018 0.7199 0.6807; neighbours 4 I at 2.77–3.02 Å
I ×1 at 0.9884 0.9492 0.9650; neighbours 4 Ag at 2.86–2.92 Å, 1 Rb at 4.58 Å
I ×1 at 0.1157 0.9137 0.3348; neighbours 3 Ag at 2.82–2.98 Å, 2 Rb at 3.58 Å
I ×1 at 0.8254 0.8656 0.5792; neighbours 2 Ag at 2.76 Å, 2 Rb at 3.53–3.55 Å
I ×1 at 0.5779 0.8177 0.8956; neighbours 3 Ag at 2.81–2.95 Å, 2 Rb at 3.59 Å
I ×1 at 0.2392 0.7597 0.7433; neighbours 3 Ag at 2.77–2.87 Å, 2 Rb at 4.58–4.66 Å
I ×1 at 0.7889 0.7001 0.2426; neighbours 4 Ag at 2.78–3.06 Å
I ×1 at 0.4306 0.6829 0.3845; neighbours 2 Ag at 2.74–2.82 Å, 2 Rb at 3.55 Å
I ×1 at 0.1886 0.5984 0.0943; neighbours 2 Ag at 2.76–2.79 Å, 2 Rb at 3.52–3.56 Å
I ×1 at 0.8634 0.5666 0.8409; neighbours 3 Ag at 2.82–2.99 Å, 2 Rb at 3.56–3.62 Å
I ×1 at 0.0283 0.5261 0.4968; neighbours 4 Ag at 2.81–3.02 Å
I ×1 at 0.5329 0.4687 0.0409; neighbours 3 Ag at 2.79 Å
I ×1 at 0.3812 0.4116 0.6892; neighbours 3 Ag at 2.80–2.98 Å, 2 Rb at 3.61 Å
I ×1 at 0.6863 0.3786 0.4342; neighbours 3 Ag at 2.81–3.01 Å, 2 Rb at 3.58–3.73 Å
I ×1 at 0.9381 0.3129 0.1414; neighbours 2 Ag at 2.77 Å, 2 Rb at 3.57–3.59 Å
I ×1 at 0.2890 0.2743 0.2911; neighbours 4 Ag at 2.83–2.94 Å
I ×1 at 0.7275 0.2122 0.7939; neighbours 5 Ag at 2.88–3.07 Å
I ×1 at 0.0715 0.1542 0.6449; neighbours 3 Ag at 2.83–2.91 Å, 2 Rb at 3.61–3.68 Å
I ×1 at 0.3232 0.1254 0.9396; neighbours 3 Ag at 2.86–2.89 Å, 2 Rb at 3.59–3.64 Å
I ×1 at 0.6210 0.0619 0.1903; neighbours 4 Ag at 2.88–3.03 Å, 2 Rb at 3.68–3.76 Å
I ×1 at 0.4761 0.0095 0.5446; neighbours 4 Ag at 2.77–3.04 Å, 1 Rb at 4.59 Å
Volume 344.9 Å³ per formula unit, formation energy -5.94 eV per formula unit

---

PNO
Space group Cc (No. 9), 12 atoms in the conventional cell
Cell: a = 6.497 Å, b = 6.517 Å, c = 4.583 Å, β = 130.70 °
P ×4 at 0.8705 0.1398 0.0003; neighbours 2 N at 1.55 Å, 2 O at 1.59 Å
N ×4 at 0.0601 0.3230 0.2512; neighbours 2 P at 1.55 Å
O ×4 at 0.4444 0.5621 0.7486; neighbours 2 P at 1.59 Å
Volume 36.8 Å³ per formula unit, formation energy -3.84 eV per formula unit

---

Li95Mn16O64
Space group Pm (No. 6), 175 atoms in the conventional cell
Cell: a = 9.252 Å, b = 13.159 Å, c = 13.139 Å, β = 90.00 °
Li: neighbours 4 O at 1.87–2.33 Å
Mn: neighbours 4 O at 1.84–2.04 Å
O: neighbours 5 to 6 Li at 1.87–2.33 Å, 1 Mn at 1.84–2.04 Å
Volume 1599.7 Å³ per formula unit, formation energy -360.88 eV per formula unit

---

CsCuNpS3
Space group Cmcm (No. 63), 24 atoms in the conventional cell
Cell: a = 3.980 Å, b = 15.090 Å, c = 10.239 Å
Cs ×4 at 0.0000 0.2594 0.2500; neighbours 8 S at 3.45–3.67 Å
Np ×4 at 0.5000 0.5000 0.5000; neighbours 6 S at 2.68–2.70 Å
Cu ×4 at 0.5000 0.0353 0.2500; neighbours 4 S at 2.32–2.40 Å
S ×8 at 0.5000 0.1148 0.4437; neighbours 1 Cu at 2.32 Å, 2 Np at 2.70 Å, 3 Cs at 3.56–3.67 Å
S ×4 at 0.5000 0.4466 0.2500; neighbours 2 Cu at 2.40 Å, 2 Np at 2.68 Å, 2 Cs at 3.45 Å
Volume 153.7 Å³ per formula unit, formation energy -9.17 eV per formula unit

---

TmIrSi
Space group Pnma (No. 62), 12 atoms in the conventional cell
Cell: a = 6.704 Å, b = 4.141 Å, c = 7.396 Å
Tm ×4 at 0.0067 0.2500 0.8138; neighbours 6 Si at 2.87–3.46 Å, 6 Ir at 2.97–3.19 Å, 6 Tm at 3.45–4.14 Å
Si ×4 at 0.2957 0.2500 0.1133; neighbours 4 Ir at 2.45–2.56 Å, 6 Tm at 2.87–3.46 Å
Ir ×4 at 0.1575 0.2500 0.4358; neighbours 4 Si at 2.45–2.56 Å, 6 Tm at 2.97–3.19 Å, 2 Ir at 3.11 Å
Volume 51.3 Å³ per formula unit, formation energy -3.33 eV per formula unit

---

SrEuZrGeO6
Space group F-43m (No. 216), 40 atoms in the conventional cell
Cell: a = 7.881 Å
Sr ×4 at 0.5000 0.5000 0.0000; neighbours 12 O at 2.79 Å
Eu ×4 at 0.5000 0.5000 0.5000; neighbours 12 O at 2.79 Å
Zr ×4 at 0.7500 0.2500 0.2500; neighbours 6 O at 2.06 Å
Ge ×4 at 0.2500 0.7500 0.7500; neighbours 6 O at 1.88 Å
O ×24 at 0.4889 0.2500 0.2500; neighbours 1 Ge at 1.88 Å, 1 Zr at 2.06 Å, 2 Eu at 2.79 Å, 2 Sr at 2.79 Å
Volume 122.4 Å³ per formula unit, formation energy -31.59 eV per formula unit
Same arrangement of atoms: CaNdFeHfO6, NaLaZrNbO6, BaPrFeSnO6, KCaCeNbO6

---

Ag2MgO4
Space group I4_1 (No. 80), 28 atoms in the conventional cell
Cell: a = 5.603 Å, c = 9.948 Å
Mg ×4 at 0.5000 0.5000 0.2464; neighbours 8 O at 2.15–2.50 Å
Ag ×8 at 0.5000 0.7501 0.8757; neighbours 4 O at 1.98 Å
O ×8 at 0.1715 0.3158 0.2039; neighbours 2 Ag at 1.98 Å, 2 Mg at 2.15–2.50 Å
O ×8 at 0.1834 0.6716 0.7975; neighbours 2 Ag at 1.99 Å, 2 Mg at 2.17–2.43 Å
Volume 78.1 Å³ per formula unit, formation energy -5.68 eV per formula unit

---

Ba3ZnSb2O9
Space group P6_3/mmc (No. 194), 30 atoms in the conventional cell
Cell: a = 5.829 Å, c = 14.415 Å
Ba ×4 at 0.6667 0.3333 0.5882; neighbours 12 O at 2.92–2.99 Å
Ba ×2 at 0.0000 0.0000 0.7500; neighbours 12 O at 2.92–2.94 Å
Zn ×2 at 0.0000 0.0000 0.5000; neighbours 6 O at 2.10 Å
Sb ×4 at 0.6667 0.3333 0.1518; neighbours 6 O at 1.92–2.06 Å
O ×6 at 0.0367 0.5184 0.7500; neighbours 2 Sb at 2.06 Å, 4 Ba at 2.92–2.99 Å
O ×12 at 0.3389 0.1695 0.0845; neighbours 1 Sb at 1.92 Å, 1 Zn at 2.10 Å, 4 Ba at 2.92–2.99 Å
Volume 212.1 Å³ per formula unit, formation energy -36.70 eV per formula unit
Same arrangement of atoms: Ba3NiSb2O9, Ba3CoSb2O9, LiBa3Ru2O9, LiBa3Ir2O9


Relaxed crystal structure (±1.2 kcal/mol per atom)

### Nb2VRe
Space group F-43m (No. 216), 16 atoms in the conventional cell
Cell: a = 6.312 Å
Nb ×4 at 0.0000 0.0000 0.0000; neighbours 4 V at 2.73 Å, 4 Nb at 2.73 Å, 6 Re at 3.16 Å
Nb ×4 at 0.7500 0.7500 0.2500; neighbours 4 Nb at 2.73 Å, 4 Re at 2.73 Å, 6 V at 3.16 Å
V ×4 at 0.7500 0.7500 0.7500; neighbours 4 Re at 2.73 Å, 10 Nb at 2.73–3.16 Å
Re ×4 at 0.5000 0.0000 0.0000; neighbours 10 Nb at 2.73–3.16 Å, 4 V at 2.73 Å
Volume 62.9 Å³ per formula unit, formation energy -17 kcal/mol
Same arrangement of atoms: Ti2MnSi, Ti2MnGa, Li2PtAl, Li2AgGa